Li3CuCPO7 polymorphs (computed, ±7 meV/atom)

a) P2_1, 128.6 Å³ per formula unit, relative energy 0 meV/atom
   Li: 4 to 5 O at 1.92–2.30 Å
   Cu: 5 O at 1.91–2.09 Å
   P: 4 O at 1.53–1.55 Å
   C: 3 O at 1.28–1.30 Å
   O: 0 to 1 C at 1.28–1.30 Å, 1 to 3 Li at 1.92–2.30 Å, 0 to 1 Cu at 1.91–2.09 Å, 0 to 1 P at 1.53–1.55 Å
b) P2_1/m, 126.6 Å³ per formula unit, relative energy 4 meV/atom
   Li: 5 O at 1.97–2.26 Å
   Cu: 4 O at 1.90–2.01 Å
   P: 4 O at 1.51–1.55 Å
   C: 3 O at 1.28 Å
   O: 0 to 1 C at 1.28 Å, 1 to 3 Li at 1.97–2.26 Å, 0 to 1 Cu at 1.90–2.01 Å, 0 to 1 P at 1.51–1.55 Å

---

Li3CuF6 polymorphs (±6 kJ/mol)

A) Pna2_1, 95.5 Å³ per formula unit, relative energy 0.7 kJ/mol; a = 9.447 Å, b = 8.247 Å, c = 4.901 Å
   Li: 5 to 6 F at 1.85–2.31 Å
   Cu: 6 F at 1.85–1.89 Å
   F: 1 Cu at 1.85–1.89 Å, 2 to 4 Li at 1.85–2.31 Å

B) Pn-3, 95.6 Å³ per formula unit, relative energy 52.9 kJ/mol; a = 7.258 Å
   Li: 0 to 6 F at 1.94–1.98 Å
   Cu: 6 F at 1.87 Å
   F: 1 Cu at 1.87 Å, 2 Li at 1.94–1.98 Å

C) P2_1/c, 92.6 Å³ per formula unit, relative energy 17.2 kJ/mol; a = 4.927 Å, b = 5.050 Å, c = 8.889 Å, β = 123.2 °
   Li: 4 to 6 F at 1.89–2.17 Å
   Cu: 6 F at 1.86–1.88 Å
   F: 1 Cu at 1.86–1.88 Å, 2 to 3 Li at 1.89–2.17 Å

D) Cmcm, 97.5 Å³ per formula unit, relative energy 33.6 kJ/mol; a = 5.228 Å, b = 9.010 Å, c = 16.551 Å
   Li: 5 F at 1.80–2.13 Å
   Cu: 6 F at 1.85–1.89 Å
   F: 1 Cu at 1.85–1.89 Å, 1 to 3 Li at 1.80–2.13 Å

E) C2/c, 97.2 Å³ per formula unit, relative energy 0.0 kJ/mol; a = 14.117 Å, b = 8.441 Å, c = 9.824 Å, β = 95.0 °
   Li: 4 to 6 F at 1.81–2.36 Å
   Cu: 6 F at 1.86–1.89 Å
   F: 1 Cu at 1.86–1.89 Å, 2 to 3 Li at 1.81–2.36 Å

F) R-3, 98.2 Å³ per formula unit, relative energy 7.9 kJ/mol; a = 8.307 Å, c = 9.858 Å
   Li: 6 F at 1.91–2.17 Å
   Cu: 6 F at 1.86 Å
   F: 1 Cu at 1.86 Å, 3 Li at 1.91–2.17 Å